## Lowest-energy products of mixtures of solids, 0 K (computed, machine-learned potential)

HfBr4 + YBr3: no products of lower energy found

CuS + Co2S3 ⟶ Co2CuS4
Formation energies (eV): CuS −0.56; Co2S3 −2.59; Co2CuS4 −3.53.
ΔE = 1×(−3.53) − 1×(−0.56) − 1×(−2.59) = −0.38 ± 0.16 eV

Cr2S3 + Cu: no products of lower energy found

CaBr2 + SnBr2: no products of lower energy found